## Crystal structure (computed, ±0.05 eV/atom)

CdPb2N2
Space group Pnma (No. 62), 20 atoms in the conventional cell
Cell: a = 9.307 Å, b = 3.532 Å, c = 12.848 Å
Cd ×4 at 0.2493 0.2500 0.6268
Pb ×4 at 0.0693 0.2500 0.3462
Pb ×4 at 0.6210 0.2500 0.5981
N ×4 at 0.3018 0.2500 0.7832
N ×4 at 0.2485 0.2500 0.4661
Volume 105.6 Å³ per formula unit, formation energy 0.581 eV/atom